Crystal structures (calculated, ±1.2 kcal/mol per atom)

### CsMnH24S2O20
Space group Pbca (No. 61), 192 atoms in the conventional cell
Cell: a = 12.243 Å, b = 12.301 Å, c = 12.397 Å
Cs ×4 at 0.0000 0.0000 0.0000
Mn ×4 at 0.5000 0.5000 0.5000
H ×8 at 0.2289 0.5151 0.7283
H ×8 at 0.1917 0.6332 0.7155
H ×8 at 0.2691 0.7849 0.5121
H ×8 at 0.2793 0.8252 0.6293
H ×8 at 0.4981 0.7322 0.7796
H ×8 at 0.3793 0.7284 0.8185
H ×8 at 0.4833 0.7041 0.4343
H ×8 at 0.5292 0.7001 0.5595
H ×8 at 0.5674 0.5241 0.7171
H ×8 at 0.4453 0.4788 0.7156
H ×8 at 0.2943 0.4406 0.5259
H ×8 at 0.3002 0.5665 0.4815
S ×8 at 0.1772 0.8277 0.8328
O ×8 at 0.2488 0.7654 0.7593
O ×8 at 0.0692 0.7749 0.8392
O ×8 at 0.1641 0.9396 0.7929
O ×8 at 0.2261 0.8307 0.9417
O ×8 at 0.1686 0.5590 0.7011
O ×8 at 0.2884 0.8489 0.5548
O ×8 at 0.4538 0.7149 0.8428
O ×8 at 0.5045 0.6564 0.4971
O ×8 at 0.5075 0.4981 0.6703
O ×8 at 0.3433 0.5025 0.5042
Volume 466.7 Å³ per formula unit, formation energy -1446 kcal/mol

### Mg30SnNbO32
Space group P4/mmm (No. 123), 64 atoms in the conventional cell
Cell: a = 8.493 Å, c = 8.489 Å
Mg ×2 at 0.0000 0.5000 0.0000
Mg ×1 at 0.5000 0.5000 0.5000
Mg ×2 at 0.0000 0.5000 0.5000
Mg ×1 at 0.0000 0.0000 0.5000
Mg ×4 at 0.7522 0.7522 0.0000
Mg ×4 at 0.7503 0.7503 0.5000
Mg ×8 at 0.7543 0.5000 0.2548
Mg ×8 at 0.7480 0.0000 0.2527
Nb ×1 at 0.0000 0.0000 0.0000
Sn ×1 at 0.5000 0.5000 0.0000
O ×2 at 0.5000 0.5000 0.2705
O ×4 at 0.0000 0.5000 0.2551
O ×2 at 0.0000 0.0000 0.2617
O ×8 at 0.7499 0.7499 0.2496
O ×4 at 0.7691 0.5000 0.0000
O ×4 at 0.7406 0.0000 0.0000
O ×4 at 0.7530 0.5000 0.5000
O ×4 at 0.7495 0.0000 0.5000
Volume 612.3 Å³ per formula unit, formation energy -4327 kcal/mol
Same arrangement of atoms: Mg30CoVO32, LiMg30CrO32, BaCaMg30O32, Mg30CrTiO32

### Zn2CoSbO6
Space group P2_1/m (No. 11), 20 atoms in the conventional cell
Cell: a = 5.060 Å, b = 7.479 Å, c = 5.150 Å, β = 90.04 °
Zn ×2 at 0.9854 0.7500 0.4417
Zn ×2 at 0.4933 0.7500 0.9722
Co ×2 at 0.0000 0.5000 0.0000
Sb ×2 at 0.5000 0.5000 0.5000
O ×4 at 0.1779 0.4346 0.3140
O ×4 at 0.3171 0.0658 0.8181
O ×2 at 0.6272 0.2500 0.4302
O ×2 at 0.1161 0.7500 0.0707
Volume 97.5 Å³ per formula unit, formation energy -355 kcal/mol

### Sr3TiN3
Space group P6_3/m (No. 176), 14 atoms in the conventional cell
Cell: a = 7.828 Å, c = 5.309 Å
Sr ×6 at 0.9155 0.6423 0.2500
Ti ×2 at 0.6667 0.3333 0.7500
N ×6 at 0.8861 0.5955 0.7500
Volume 140.9 Å³ per formula unit, formation energy -150 kcal/mol
Same arrangement of atoms: Sr3ScN3, Ca3FeN3, Sr3IrN3, Sr3FeN3

### SiO2
Space group P1 (No. 1), 12 atoms in the conventional cell
Cell: a = 4.894 Å, b = 7.049 Å, c = 7.062 Å, α = 115.08 °, β = 102.64 °, γ = 102.42 °
Si ×1 at 0.1170 0.5689 0.4890
Si ×1 at 0.9209 0.0554 0.2558
Si ×1 at 0.7326 0.8227 0.7422
Si ×1 at 0.4215 0.9031 0.4064
O ×1 at 0.6405 0.9902 0.6581
O ×1 at 0.9258 0.3082 0.3559
O ×1 at 0.9169 0.9579 0.0040
O ×1 at 0.6212 0.9041 0.2537
O ×1 at 0.9299 0.7097 0.6084
O ×1 at 0.4265 0.6281 0.6786
O ×1 at 0.2201 0.0555 0.4064
O ×1 at 0.2042 0.6507 0.3193
Volume 50.5 Å³ per formula unit, formation energy -216 kcal/mol

### K2Na2MgNb2O2F10
Space group P1 (No. 1), 19 atoms in the conventional cell
Cell: a = 5.828 Å, b = 6.659 Å, c = 9.058 Å, α = 89.46 °, β = 80.67 °, γ = 69.64 °
K ×1 at 0.3499 0.2771 0.4927
K ×1 at 0.6701 0.6624 0.4675
Na ×1 at 0.4346 0.8260 0.8243
Na ×1 at 0.8914 0.2437 0.1593
Mg ×1 at 0.9936 0.9717 0.5192
Nb ×1 at 0.2038 0.7225 0.2325
Nb ×1 at 0.7489 0.2850 0.7698
O ×1 at 0.2402 0.8427 0.0632
O ×1 at 0.7158 0.2267 0.9568
F ×1 at 0.1115 0.6707 0.4785
F ×1 at 0.8656 0.2788 0.5175
F ×1 at 0.2956 0.9365 0.3681
F ×1 at 0.5187 0.4812 0.2635
F ×1 at 0.8550 0.9562 0.3283
F ×1 at 0.0530 0.4928 0.2190
F ×1 at 0.6791 0.0251 0.6628
F ×1 at 0.4331 0.4986 0.7174
F ×1 at 0.1183 0.0442 0.6950
F ×1 at 0.8217 0.5582 0.7647
Volume 324.8 Å³ per formula unit, formation energy -1330 kcal/mol

### Ba3Sr
Space group I4/mmm (No. 139), 8 atoms in the conventional cell
Cell: a = 6.219 Å, c = 12.682 Å
Ba ×4 at 0.0000 0.5000 0.2500
Ba ×2 at 0.5000 0.5000 0.0000
Sr ×2 at 0.5000 0.5000 0.5000
Volume 245.2 Å³ per formula unit, formation energy 2 kcal/mol

### Cs2LiMoBr6
Space group Fm-3m (No. 225), 40 atoms in the conventional cell
Cell: a = 10.627 Å
Cs ×8 at 0.7500 0.7500 0.2500
Li ×4 at 0.5000 0.5000 0.0000
Mo ×4 at 0.0000 0.5000 0.0000
Br ×24 at 0.7438 0.0000 0.0000
Volume 300.1 Å³ per formula unit, formation energy -344 kcal/mol

### Y4C7
Space group P2_1/c (No. 14), 22 atoms in the conventional cell
Cell: a = 3.683 Å, b = 13.676 Å, c = 6.428 Å, β = 104.61 °
Y ×4 at 0.1312 0.0554 0.7598
Y ×4 at 0.4444 0.3370 0.8374
C ×2 at 0.5000 0.5000 0.0000
C ×4 at 0.0330 0.2162 0.5765
C ×4 at 0.1225 0.8037 0.9552
C ×4 at 0.2373 0.6042 0.4529
Volume 156.6 Å³ per formula unit, formation energy -112 kcal/mol

### Ag2ZnSnSe4
Space group I-42m (No. 121), 16 atoms in the conventional cell
Cell: a = 5.720 Å, c = 12.541 Å
Zn ×2 at 0.0000 0.0000 0.0000
Ag ×4 at 0.0000 0.5000 0.7500
Sn ×2 at 0.0000 0.0000 0.5000
Se ×8 at 0.2448 0.2448 0.8825
Volume 205.2 Å³ per formula unit, formation energy -81 kcal/mol

### BaBeNd2O5
Space group P2_1/c (No. 14), 36 atoms in the conventional cell
Cell: a = 7.375 Å, b = 6.640 Å, c = 9.672 Å, β = 90.73 °
Ba ×4 at 0.5203 0.5824 0.8268
Nd ×4 at 0.0218 0.4160 0.1761
Nd ×4 at 0.7565 0.0923 0.9778
Be ×4 at 0.7608 0.8083 0.5969
O ×4 at 0.7789 0.6296 0.2694
O ×4 at 0.7859 0.1664 0.2170
O ×4 at 0.7795 0.0212 0.5097
O ×4 at 0.4313 0.1918 0.9384
O ×4 at 0.9413 0.8206 0.0653
Volume 118.4 Å³ per formula unit, formation energy -720 kcal/mol

### LiAg3F8
Space group C2/c (No. 15), 48 atoms in the conventional cell
Cell: a = 12.328 Å, b = 5.371 Å, c = 10.455 Å, β = 118.20 °
Li ×4 at 0.5000 0.0758 0.2500
Ag ×8 at 0.7442 0.9758 0.6192
Ag ×4 at 0.5000 0.5000 0.0000
F ×8 at 0.6433 0.1386 0.4278
F ×8 at 0.4180 0.2832 0.3380
F ×8 at 0.1615 0.2638 0.2098
F ×8 at 0.6047 0.3509 0.9319
Volume 152.5 Å³ per formula unit, formation energy -374 kcal/mol

### Y3Mn3Ga2Ge
Space group P-6 (No. 174), 9 atoms in the conventional cell
Cell: a = 7.038 Å, c = 4.234 Å
Y ×3 at 0.5791 0.0003 0.5000
Mn ×3 at 0.2348 0.9987 0.0000
Ga ×1 at 0.6667 0.3333 0.0000
Ga ×1 at 0.0000 0.0000 0.5000
Ge ×1 at 0.3333 0.6667 0.0000
Volume 181.7 Å³ per formula unit, formation energy -115 kcal/mol

### Ni3Nd4MnO12
Space group P-1 (No. 2), 20 atoms in the conventional cell
Cell: a = 5.345 Å, b = 5.466 Å, c = 7.589 Å, α = 90.27 °, β = 90.01 °, γ = 90.07 °
Nd ×2 at 0.5113 0.5503 0.2527
Nd ×2 at 0.9902 0.0531 0.2523
Mn ×1 at 0.5000 0.0000 0.0000
Ni ×1 at 0.0000 0.5000 0.0000
Ni ×1 at 0.5000 0.0000 0.5000
Ni ×1 at 0.0000 0.5000 0.5000
O ×2 at 0.7863 0.8027 0.0416
O ×2 at 0.7132 0.2994 0.4576
O ×2 at 0.1985 0.2137 0.5435
O ×2 at 0.3041 0.7145 0.9568
O ×2 at 0.4206 0.9822 0.2427
O ×2 at 0.0825 0.4814 0.2575
Volume 221.7 Å³ per formula unit, formation energy -1228 kcal/mol